## Relaxed crystal structures (calculated, machine-learned potential, ±0.05 eV per atom)

### Al6Zr10O
Space group P-3m1 (No. 164), 51 atoms in the conventional cell
Cell: a = 14.094 Å, c = 5.695 Å
Zr ×6 at 0.6476 0.6476 0.0000; neighbours 6 Al at 2.83–2.94 Å, 9 Zr at 2.89–4.16 Å
Zr ×6 at 0.0000 0.6828 0.5000; neighbours 6 Al at 2.85–2.92 Å, 8 Zr at 2.89–3.71 Å
Zr ×6 at 0.4109 0.5891 0.7696; neighbours 1 O at 2.36 Å, 5 Al at 2.84–3.33 Å, 10 Zr at 3.28–3.71 Å
Zr ×6 at 0.2555 0.7445 0.2577; neighbours 1 O at 2.34 Å, 5 Al at 2.84–3.21 Å, 10 Zr at 3.29–3.54 Å
Zr ×6 at 0.9226 0.0774 0.2569; neighbours 1 O at 2.34 Å, 5 Al at 2.86–3.35 Å, 10 Zr at 3.27–3.76 Å
Al ×6 at 0.1996 0.8004 0.7678; neighbours 9 Zr at 2.84–3.21 Å, 1 Al at 2.97 Å
Al ×6 at 0.4664 0.5336 0.3041; neighbours 1 Al at 2.77 Å, 9 Zr at 2.83–3.33 Å
Al ×6 at 0.1344 0.8656 0.2085; neighbours 9 Zr at 2.85–3.35 Å, 1 Al at 2.97 Å
O ×2 at 0.6667 0.3333 0.9826; neighbours 6 Zr at 2.34–2.36 Å
O ×1 at 0.0000 0.0000 0.5000; neighbours 6 Zr at 2.34 Å
Volume 326.5 Å³ per formula unit, formation energy -12.50 eV per formula unit

---

### Os2Al3
Space group I4/mmm (No. 139), 10 atoms in the conventional cell
Cell: a = 3.100 Å, c = 14.164 Å
Al ×2 at 0.5000 0.5000 0.5000; neighbours 8 Os at 2.66 Å, 2 Al at 2.77 Å
Al ×4 at 0.5000 0.5000 0.6958; neighbours 5 Os at 2.53–2.80 Å, 5 Al at 2.68–2.77 Å
Os ×4 at 0.5000 0.5000 0.8932; neighbours 9 Al at 2.53–2.80 Å, 5 Os at 3.02–3.10 Å
Volume 68.1 Å³ per formula unit, formation energy -2.32 eV per formula unit

---

### OsAl2
Space group I4/mmm (No. 139), 6 atoms in the conventional cell
Cell: a = 3.154 Å, c = 8.277 Å
Al ×4 at 0.5000 0.5000 0.8385; neighbours 5 Os at 2.60–2.80 Å, 5 Al at 2.67 Å
Os ×2 at 0.5000 0.5000 0.5000; neighbours 10 Al at 2.60–2.80 Å, 4 Os at 3.15 Å
Volume 41.2 Å³ per formula unit, formation energy -1.67 eV per formula unit

---

### OsRhAl2
Space group Fm-3m (No. 225), 16 atoms in the conventional cell
Cell: a = 5.959 Å
Al ×8 at 0.2500 0.2500 0.7500; neighbours 4 Rh at 2.58 Å, 4 Os at 2.58 Å, 6 Al at 2.98 Å
Os ×4 at 0.0000 0.0000 0.0000; neighbours 8 Al at 2.58 Å, 6 Rh at 2.98 Å
Rh ×4 at 0.0000 0.5000 0.0000; neighbours 8 Al at 2.58 Å, 6 Os at 2.98 Å
Volume 52.9 Å³ per formula unit, formation energy -2.98 eV per formula unit

---

### RuOsAl2
Space group P4/mmm (No. 123), 4 atoms in the conventional cell
Cell: a = 4.229 Å, c = 2.979 Å
Al ×2 at 0.0000 0.5000 0.0000; neighbours 4 Ru at 2.59 Å, 4 Os at 2.59 Å, 6 Al at 2.98 Å
Os ×1 at 0.0000 0.0000 0.5000; neighbours 8 Al at 2.59 Å, 2 Os at 2.98 Å, 4 Ru at 2.99 Å
Ru ×1 at 0.5000 0.5000 0.5000; neighbours 8 Al at 2.59 Å, 2 Ru at 2.98 Å, 4 Os at 2.99 Å
Volume 53.3 Å³ per formula unit, formation energy -1.93 eV per formula unit

---

### Ti6Os7Al16
Space group Fm-3m (No. 225), 116 atoms in the conventional cell
Cell: a = 12.111 Å
Ti ×24 at 0.5000 0.0000 0.2181; neighbours 8 Al at 2.79–2.84 Å, 5 Os at 3.05–3.41 Å, 4 Ti at 3.74 Å
Al ×32 at 0.6208 0.1208 0.3792; neighbours 4 Os at 2.53–2.65 Å, 6 Al at 2.76–2.93 Å, 3 Ti at 2.84 Å
Al ×32 at 0.3431 0.8431 0.1569; neighbours 3 Os at 2.48 Å, 3 Al at 2.76 Å, 3 Ti at 2.79 Å
Os ×4 at 0.5000 0.0000 0.5000; neighbours 8 Al at 2.53 Å, 6 Ti at 3.41 Å
Os ×24 at 0.7500 0.7500 0.0000; neighbours 8 Al at 2.48–2.65 Å, 4 Ti at 3.05 Å
Volume 444.1 Å³ per formula unit, formation energy -12.87 eV per formula unit